Relaxed crystal structures (calculated, machine-learned potential, ±3 kJ/mol per atom)

### Mo3WTe6Se2
Space group P3m1 (No. 156), 12 atoms in the conventional cell
Cell: a = 3.450 Å, c = 36.309 Å
Te ×1 at 0.0000 0.0000 0.7092; neighbours 3 Mo at 2.70 Å
Te ×1 at 0.3333 0.6667 0.0476; neighbours 3 Mo at 2.70 Å
Te ×1 at 0.3333 0.6667 0.4142; neighbours 3 W at 2.71 Å
Te ×1 at 0.3333 0.6667 0.1482; neighbours 3 Mo at 2.70 Å
Te ×1 at 0.3333 0.6667 0.5151; neighbours 3 W at 2.71 Å
Te ×1 at 0.0000 0.0000 0.6086; neighbours 3 Mo at 2.70 Å
Mo ×1 at 0.0000 0.0000 0.0979; neighbours 6 Te at 2.70 Å, 6 Mo at 3.45 Å
Mo ×1 at 0.3333 0.6667 0.2815; neighbours 6 Se at 2.56 Å
Mo ×1 at 0.3333 0.6667 0.6590; neighbours 6 Te at 2.70 Å, 6 Mo at 3.45 Å
W ×1 at 0.0000 0.0000 0.4646; neighbours 6 Te at 2.71 Å, 6 W at 3.45 Å
Se ×1 at 0.0000 0.0000 0.3258; neighbours 3 Mo at 2.56 Å
Se ×1 at 0.0000 0.0000 0.2371; neighbours 3 Mo at 2.56 Å
Volume 374.4 Å³ per formula unit, formation energy −405 kJ/mol
Same arrangement of atoms: Mo3WTe6S2

### MoWTe2Se2
Space group P3m1 (No. 156), 12 atoms in the conventional cell
Cell: a = 3.386 Å, c = 36.354 Å
Te ×1 at 0.0000 0.0000 0.3386; neighbours 3 Mo at 2.69 Å
Te ×1 at 0.3333 0.6667 0.0413; neighbours 3 Mo at 2.69 Å
Te ×1 at 0.3333 0.6667 0.1431; neighbours 3 Mo at 2.69 Å
Te ×1 at 0.0000 0.0000 0.2367; neighbours 3 Mo at 2.69 Å
Mo ×1 at 0.0000 0.0000 0.0921; neighbours 6 Te at 2.69 Å, 6 Mo at 3.39 Å
Mo ×1 at 0.3333 0.6667 0.2877; neighbours 6 Te at 2.69 Å, 6 Mo at 3.39 Å
W ×1 at 0.0000 0.0000 0.4734; neighbours 6 Se at 2.55 Å
W ×1 at 0.3333 0.6667 0.6497; neighbours 6 Se at 2.55 Å
Se ×1 at 0.0000 0.0000 0.6946; neighbours 3 W at 2.55 Å
Se ×1 at 0.3333 0.6667 0.4284; neighbours 3 W at 2.55 Å
Se ×1 at 0.3333 0.6667 0.5183; neighbours 3 W at 2.55 Å
Se ×1 at 0.0000 0.0000 0.6047; neighbours 3 W at 2.55 Å
Volume 180.5 Å³ per formula unit, formation energy −251 kJ/mol
Same arrangement of atoms: MoWTe2S2

### Mo3WTe2Se6
Space group P3m1 (No. 156), 12 atoms in the conventional cell
Cell: a = 3.334 Å, c = 35.926 Å
Te ×1 at 0.6667 0.3333 0.4150; neighbours 3 W at 2.69 Å
Te ×1 at 0.6667 0.3333 0.5197; neighbours 3 W at 2.69 Å
Mo ×1 at 0.3333 0.6667 0.1006; neighbours 6 Se at 2.53 Å
Mo ×1 at 0.6667 0.3333 0.2787; neighbours 6 Se at 2.53 Å
Mo ×1 at 0.6667 0.3333 0.6562; neighbours 6 Se at 2.53 Å
W ×1 at 0.3333 0.6667 0.4674; neighbours 6 Te at 2.69 Å, 6 W at 3.33 Å
Se ×1 at 0.3333 0.6667 0.3246; neighbours 3 Mo at 2.53 Å
Se ×1 at 0.3333 0.6667 0.7020; neighbours 3 Mo at 2.53 Å
Se ×1 at 0.6667 0.3333 0.0548; neighbours 3 Mo at 2.53 Å
Se ×1 at 0.6667 0.3333 0.1464; neighbours 3 Mo at 2.53 Å
Se ×1 at 0.3333 0.6667 0.2329; neighbours 3 Mo at 2.53 Å
Se ×1 at 0.3333 0.6667 0.6104; neighbours 3 Mo at 2.53 Å
Volume 345.9 Å³ per formula unit, formation energy −650 kJ/mol